Crystal structures (calculated, machine-learned potential, ±0.7 kcal/mol per atom)

### BiAsO5
Space group Pnma (No. 62), 28 atoms in the conventional cell
Cell: a = 7.719 Å, b = 6.527 Å, c = 8.139 Å
Bi ×4 at 0.5000 0.0000 0.5000; neighbours 6 O at 2.04–2.22 Å
As ×4 at 0.8925 0.2500 0.6566; neighbours 4 O at 1.60–1.79 Å
O ×4 at 0.6192 0.7500 0.5997; neighbours 2 Bi at 2.04 Å
O ×4 at 0.6791 0.2500 0.5716; neighbours 1 As at 1.79 Å, 2 Bi at 2.22 Å
O ×4 at 0.0450 0.2500 0.5231; neighbours 1 As at 1.60 Å
O ×8 at 0.8700 0.4627 0.7792; neighbours 1 As at 1.72 Å, 1 Bi at 2.07 Å
Volume 102.5 Å³ per formula unit, formation energy -142 kcal/mol

---

### Bi15AsO25
Space group R3 (No. 146), 492 atoms in the conventional cell
Cell: a = 14.356 Å, c = 43.933 Å
Volume 653.4 Å³ per formula unit, formation energy -1184 kcal/mol
Same arrangement of atoms: Bi15PO25